Crystal structures (computed, machine-learned potential, ±0.05 eV per atom)

### C7H21N3O8S3
Space group P2_1/c (No. 14), 168 atoms in the conventional cell
Cell: a = 5.729 Å, b = 21.964 Å, c = 12.800 Å, β = 112.13 °
H ×4 at 0.8980 0.6240 0.0087
H ×4 at 0.6714 0.5705 0.0205
H ×4 at 0.8973 0.5476 0.9630
H ×4 at 0.5733 0.6933 0.9012
H ×4 at 0.3189 0.6673 0.7788
H ×4 at 0.3450 0.6438 0.9181
H ×4 at 0.8608 0.5834 0.7782
H ×4 at 0.6106 0.6352 0.7029
H ×4 at 0.8643 0.6595 0.8273
H ×4 at 0.2783 0.3236 0.6729
H ×4 at 0.5902 0.3403 0.7717
H ×4 at 0.3278 0.3825 0.7747
H ×4 at 0.1070 0.4515 0.6282
H ×4 at 0.2100 0.4643 0.5138
H ×4 at 0.0637 0.3942 0.5242
H ×4 at 0.5570 0.4055 0.5020
H ×4 at 0.7122 0.3502 0.6091
H ×4 at 0.3968 0.3378 0.5154
H ×4 at 0.0022 0.2718 0.2943
H ×4 at 0.3180 0.2444 0.3560
H ×4 at 0.0578 0.1936 0.3302
C ×4 at 0.7806 0.5847 0.9715
C ×4 at 0.4449 0.6558 0.8640
C ×4 at 0.7456 0.6212 0.7847
C ×4 at 0.4070 0.3589 0.7212
C ×4 at 0.1850 0.4310 0.5713
C ×4 at 0.5349 0.3720 0.5602
C ×4 at 0.1276 0.2398 0.3539
S ×4 at 0.3872 0.5410 0.7916
S ×4 at 0.6650 0.4610 0.7132
S ×4 at 0.8772 0.2520 0.4821
N ×4 at 0.5675 0.4851 0.8048
N ×4 at 0.6034 0.6030 0.8563
N ×4 at 0.4345 0.4035 0.6386
O ×4 at 0.2608 0.5335 0.8674
O ×4 at 0.2520 0.5622 0.6800
O ×4 at 0.6558 0.5026 0.6264
O ×4 at 0.8857 0.4256 0.7669
O ×4 at 0.1431 0.2530 0.4664
O ×4 at 0.7747 0.1917 0.4473
O ×4 at 0.7285 0.3004 0.4117
O ×4 at 0.9560 0.2628 0.6019
Volume 373.0 Å³ per formula unit, formation energy -19.16 eV per formula unit

---

### GeP
Space group C2/m (No. 12), 24 atoms in the conventional cell
Cell: a = 15.227 Å, b = 3.619 Å, c = 9.188 Å, β = 101.42 °
Ge ×4 at 0.6272 0.0000 0.4276
Ge ×4 at 0.7473 0.0000 0.2865
Ge ×4 at 0.5699 0.5000 0.0935
P ×4 at 0.5348 0.5000 0.3345
P ×4 at 0.8468 0.5000 0.3129
P ×4 at 0.6593 0.0000 0.0472
Volume 41.4 Å³ per formula unit, formation energy -0.06 eV per formula unit

---

### Pt2TlTe3
Space group P-3m1 (No. 164), 12 atoms in the conventional cell
Cell: a = 7.903 Å, c = 5.581 Å
Tl ×2 at 0.6667 0.3333 0.1890
Te ×6 at 0.8307 0.1693 0.7413
Pt ×1 at 0.0000 0.0000 0.5000
Pt ×3 at 0.0000 0.5000 0.5000
Volume 150.9 Å³ per formula unit, formation energy -2.40 eV per formula unit

---

### Na3GaCl6
Space group Fm-3m (No. 225), 40 atoms in the conventional cell
Cell: a = 9.915 Å
Na ×8 at 0.7500 0.2500 0.7500
Na ×4 at 0.5000 0.0000 0.5000
Ga ×4 at 0.0000 0.0000 0.5000
Cl ×24 at 0.2356 0.0000 0.5000
Volume 243.7 Å³ per formula unit, formation energy -16.87 eV per formula unit
Same arrangement of atoms: K3PrI6, Na3SbCl6, Na3LuCl6, Li3VF6

---

### Cd2CuS2O2
Space group I4/mmm (No. 139), 14 atoms in the conventional cell
Cell: a = 4.032 Å, c = 17.569 Å
Cd ×4 at 0.0000 0.5000 0.7500
Cu ×2 at 0.0000 0.0000 0.0000
S ×4 at 0.0000 0.0000 0.8389
O ×4 at 0.0000 0.5000 0.5000
Volume 142.8 Å³ per formula unit, formation energy 0.17 eV per formula unit

---

### La2Rh3Al9
Space group Cmcm (No. 63), 56 atoms in the conventional cell
Cell: a = 13.088 Å, b = 7.674 Å, c = 9.667 Å
La ×8 at 0.6624 0.1670 0.2500
Al ×4 at 0.5000 0.8674 0.2500
Al ×16 at 0.3345 0.8302 0.4285
Al ×8 at 0.5000 0.6647 0.9557
Al ×8 at 0.3970 0.5576 0.2500
Rh ×8 at 0.6703 0.5000 0.5000
Rh ×4 at 0.0000 0.5000 0.5000
Volume 242.7 Å³ per formula unit, formation energy -11.47 eV per formula unit